# Lowest-energy products of mixtures of solids, 0 K (computed)

CuCl2 + LaCl3: no products of lower energy found
CuCl2 + MoCl6: no products of lower energy found
3 ZnO + As2O3 = Zn3As2O6   -13 ± 4 kcal/mol
DyCl3 + TcCl4: no products of lower energy found


# Cu2ClO3 polymorphs (±4 kJ/mol)

A) P-1, 77.4 Å³ per formula unit, relative energy 44.7 kJ/mol; a = 6.043 Å, b = 6.410 Å, c = 8.153 Å, α = 84.7 °, β = 80.0 °, γ = 87.9 °
   Cu: 4 to 6 O at 1.82–2.39 Å, 0 to 2 Cl at 2.18–2.85 Å
   Cl: 0 to 1 O at 1.66 Å, 0 to 3 Cu at 2.18–2.85 Å
   O: 0 to 1 Cl at 1.66 Å, 3 Cu at 1.82–2.39 Å
B) P2_1/m, 85.3 Å³ per formula unit, relative energy 1.9 kJ/mol; a = 5.358 Å, b = 5.594 Å, c = 5.777 Å, β = 99.8 °
   Cu: 4 O at 1.83–1.94 Å
   Cl: 1 O at 1.68 Å
   O: 0 to 1 Cl at 1.68 Å, 2 to 3 Cu at 1.83–1.94 Å
C) Pnma, 79.6 Å³ per formula unit, relative energy 0.0 kJ/mol; a = 5.305 Å, b = 7.241 Å, c = 8.289 Å
   Cu: 4 to 5 O at 1.83–2.42 Å
   Cl: 1 O at 1.68 Å
   O: 0 to 1 Cl at 1.68 Å, 3 Cu at 1.83–2.42 Å


# Lowest-energy products of mixtures of solids, 0 K

3 CuCl2 + 2 La → 3 Cu + 2 LaCl3   -1496 ± 20 kJ/mol
2 MnI2 + 3 Zr → 2 ZrI2 + ZrMn2   -144 ± 17 kJ/mol
Li2S + Pm → 2 Li + PmS   -15 ± 13 kJ/mol
EuS + Sm2S3 → Sm2EuS4   -5 ± 15 kJ/mol
Pr2Se3 + MoSe2: no products of lower energy found
IrF4 + MnF2 → IrF3 + MnF3   -55 ± 6 kJ/mol


# CuClO polymorphs (±1.9 kJ/mol)

1) Pna2_1, 54.1 Å³ per formula unit, energy above the lowest 0.0 kJ/mol
   Cu: 3 O at 1.80–1.93 Å, 1 Cl at 2.18–2.30 Å
   Cl: 0 to 1 Cl at 2.00 Å, 0 to 2 Cu at 2.18–2.30 Å
   O: 3 Cu at 1.80–1.93 Å

2) P2_1/c, 46.0 Å³ per formula unit, energy above the lowest 19.9 kJ/mol
   Cu: 3 O at 1.85–1.94 Å, 3 Cl at 2.17–2.70 Å
   Cl: 3 Cu at 2.17–2.70 Å
   O: 3 Cu at 1.85–1.94 Å